Crystal structures of Ba2MgCu2Pr4O10 (computed, from a machine-learned potential, ±7 meV/atom)

a) P1, 341.0 Å³ per formula unit, relative energy 0 meV/atom; a = 6.129 Å, b = 6.383 Å, c = 9.244 Å, α = 73.1 °, β = 80.2 °, γ = 86.5 °
   Ba: 5 to 6 O at 2.57–3.42 Å
   Pr: 6 O at 2.29–2.57 Å
   Mg: 4 O at 1.96–2.01 Å
   Cu: 2 O at 1.83 Å
   O: 0 to 1 Cu at 1.83 Å, 2 to 3 Pr at 2.29–2.57 Å, 1 to 2 Ba at 2.57–3.42 Å, 0 to 1 Mg at 1.96–2.01 Å
b) P1, 294.3 Å³ per formula unit, relative energy 28 meV/atom; a = 6.202 Å, b = 6.729 Å, c = 7.436 Å, α = 86.2 °, β = 71.9 °, γ = 89.3 °
   Ba: 8 O at 2.58–3.39 Å
   Pr: 6 to 8 O at 2.20–3.02 Å
   Mg: 5 O at 2.05–2.21 Å
   Cu: 2 to 3 O at 1.82–2.37 Å
   O: 0 to 1 Mg at 2.05–2.21 Å, 2 to 4 Pr at 2.20–3.02 Å, 0 to 1 Cu at 1.82–2.37 Å, 1 to 2 Ba at 2.58–3.39 Å
c) P1, 336.1 Å³ per formula unit, relative energy 27 meV/atom; a = 6.527 Å, b = 6.928 Å, c = 9.008 Å, α = 70.3 °, β = 70.0 °, γ = 64.3 °
   Ba: 6 to 7 O at 2.55–3.18 Å
   Pr: 5 to 6 O at 2.24–2.74 Å
   Mg: 4 O at 1.92–2.02 Å
   Cu: 2 O at 1.80–1.82 Å
   O: 0 to 1 Cu at 1.80–1.82 Å, 1 to 4 Pr at 2.24–2.74 Å, 1 to 2 Ba at 2.55–3.18 Å, 0 to 1 Mg at 1.92–2.02 Å

Crystal structures of Ba2MgCu3NdO7 (±2 kcal/mol)

1) Cm, 210.1 Å³ per formula unit, relative energy 0.0 kcal/mol; a = 28.363 Å, b = 3.814 Å, c = 3.900 Å, β = 95.2 °
   Ba: 8 to 9 O at 2.71–2.93 Å
   Nd: 8 O at 2.43–2.47 Å
   Mg: 3 O at 1.89–2.01 Å
   Cu: 2 to 5 O at 1.80–2.45 Å
   O: 0 to 2 Mg at 1.89–2.01 Å, 1 to 2 Cu at 1.80–2.45 Å, 1 to 4 Ba at 2.71–2.93 Å, 0 to 2 Nd at 2.43–2.47 Å
2) Cm, 204.9 Å³ per formula unit, relative energy 18.3 kcal/mol; a = 29.446 Å, b = 3.857 Å, c = 3.631 Å, β = 96.5 °
   Ba: 6 to 8 O at 2.68–3.46 Å
   Nd: 10 O at 2.27–3.20 Å
   Mg: 5 O at 1.90–2.22 Å
   Cu: 2 to 5 O at 1.82–2.30 Å
   O: 0 to 2 Cu at 1.82–2.30 Å, 0 to 4 Ba at 2.68–3.46 Å, 0 to 2 Mg at 1.90–2.22 Å, 0 to 4 Nd at 2.27–3.20 Å
3) Imm2, 202.9 Å³ per formula unit, relative energy 29.2 kcal/mol; a = 3.683 Å, b = 3.918 Å, c = 28.126 Å
   Ba: 4 to 10 O at 2.53–3.47 Å
   Nd: 8 O at 2.20–3.28 Å
   Mg: 6 O at 2.09–2.58 Å
   Cu: 3 to 5 O at 1.90–2.06 Å
   O: 0 to 2 Cu at 1.90–2.06 Å, 0 to 4 Ba at 2.53–3.47 Å, 0 to 2 Mg at 2.09–2.58 Å, 0 to 2 Nd at 2.20–3.28 Å

Crystal structures of Ba2MgCu3PrO7 (±9 kJ/mol)

A) Cm, 210.9 Å³ per formula unit, relative energy 0.0 kJ/mol
   Ba: 8 to 9 O at 2.71–2.93 Å
   Pr: 8 O at 2.44–2.48 Å
   Mg: 3 O at 1.89–2.01 Å
   Cu: 2 to 5 O at 1.80–2.44 Å
   O: 1 to 2 Cu at 1.80–2.44 Å, 0 to 2 Mg at 1.89–2.01 Å, 1 to 4 Ba at 2.71–2.93 Å, 0 to 2 Pr at 2.44–2.48 Å

B) Cm, 205.4 Å³ per formula unit, relative energy 71.1 kJ/mol
   Ba: 6 to 8 O at 2.69–3.55 Å
   Pr: 10 O at 2.25–3.12 Å
   Mg: 5 O at 1.90–2.20 Å
   Cu: 2 to 5 O at 1.83–2.31 Å
   O: 0 to 2 Cu at 1.83–2.31 Å, 0 to 4 Ba at 2.69–3.55 Å, 0 to 4 Pr at 2.25–3.12 Å, 0 to 2 Mg at 1.90–2.20 Å

Crystal structures of Ba2MgCu4PrO8 (±10 kJ/mol)

1) Pm, 225.3 Å³ per formula unit, energy above the lowest 0.0 kJ/mol; a = 3.810 Å, b = 3.897 Å, c = 15.268 Å, β = 96.3 °
   Ba: 8 to 10 O at 2.72–3.39 Å
   Pr: 8 O at 2.43–2.48 Å
   Mg: 4 O at 1.99–2.08 Å
   Cu: 2 to 5 O at 1.79–2.46 Å
   O: 2 Cu at 1.79–2.46 Å, 0 to 2 Mg at 1.99–2.08 Å, 0 to 4 Ba at 2.72–3.39 Å, 0 to 2 Pr at 2.43–2.48 Å
2) P1, 229.4 Å³ per formula unit, energy above the lowest 76.1 kJ/mol; a = 3.795 Å, b = 4.092 Å, c = 14.776 Å, α = 89.0 °, β = 88.9 °, γ = 89.8 °
   Ba: 7 to 10 O at 2.59–3.32 Å
   Pr: 7 O at 2.32–3.16 Å
   Mg: 4 O at 1.97–2.09 Å
   Cu: 2 to 5 O at 1.79–2.13 Å
   O: 1 to 3 Cu at 1.79–2.13 Å, 0 to 4 Ba at 2.59–3.32 Å, 0 to 2 Mg at 1.97–2.09 Å, 0 to 2 Pr at 2.32–3.16 Å